Relaxed crystal structures (computed, ±5 kJ/mol per atom)

Ag4MgY4O12
Space group P1 (No. 1), 21 atoms in the conventional cell
Cell: a = 6.270 Å, b = 6.647 Å, c = 7.208 Å, α = 91.94 °, β = 108.86 °, γ = 91.00 °
Y ×1 at 0.0761 0.7495 0.1101; neighbours 7 O at 2.24–2.93 Å
Y ×1 at 0.4120 0.2292 0.4241; neighbours 6 O at 2.14–2.46 Å
Y ×1 at 0.5502 0.7088 0.5427; neighbours 6 O at 2.16–2.35 Å
Y ×1 at 0.9467 0.2375 0.8343; neighbours 7 O at 2.26–2.51 Å
Mg ×1 at 0.9160 0.4067 0.3188; neighbours 5 O at 1.97–2.22 Å
Ag ×1 at 0.1083 0.6355 0.6638; neighbours 4 O at 2.14–2.71 Å, 1 Ag at 2.69 Å
Ag ×1 at 0.5300 0.4957 0.9951; neighbours 4 O at 1.94–2.03 Å
Ag ×1 at 0.5383 0.0065 0.0072; neighbours 4 O at 1.95–2.05 Å
Ag ×1 at 0.9650 0.9684 0.4632; neighbours 4 O at 1.96–2.04 Å, 1 Ag at 2.69 Å
O ×1 at 0.6613 0.4123 0.6391; neighbours 3 Y at 2.14–2.26 Å
O ×1 at 0.2038 0.5029 0.9439; neighbours 2 Ag at 1.96–2.14 Å, 2 Y at 2.30 Å
O ×1 at 0.8606 0.0276 0.0478; neighbours 1 Ag at 1.95 Å, 2 Y at 2.28–2.29 Å
O ×1 at 0.2517 0.9214 0.3973; neighbours 1 Ag at 2.03 Å, 3 Y at 2.24–2.35 Å
O ×1 at 0.2516 0.5210 0.3512; neighbours 1 Mg at 2.16 Å, 3 Y at 2.20–2.35 Å
O ×1 at 0.8514 0.4722 0.0415; neighbours 1 Ag at 1.94 Å, 1 Mg at 1.97 Å, 2 Y at 2.24–2.34 Å
O ×1 at 0.2122 0.9909 0.9614; neighbours 1 Ag at 1.96 Å, 2 Y at 2.26–2.35 Å
O ×1 at 0.7200 0.0180 0.5753; neighbours 1 Ag at 1.98 Å, 3 Y at 2.27–2.39 Å
O ×1 at 0.0876 0.2427 0.5459; neighbours 2 Ag at 1.96–2.71 Å, 1 Mg at 2.01 Å, 2 Y at 2.46–2.51 Å
O ×1 at 0.5212 0.7500 0.8469; neighbours 3 Ag at 2.01–2.58 Å, 1 Y at 2.27 Å
O ×1 at 0.5753 0.2641 0.1794; neighbours 2 Ag at 2.03 Å, 1 Mg at 2.22 Å, 1 Y at 2.32 Å
O ×1 at 0.8203 0.6890 0.3808; neighbours 2 Ag at 2.04–2.29 Å, 1 Mg at 2.06 Å, 2 Y at 2.35–2.93 Å
Volume 284.0 Å³ per formula unit, formation energy -4216 kJ/mol

---

Ag4MgZn2O8
Space group Amm2 (No. 38), 30 atoms in the conventional cell
Cell: a = 10.736 Å, b = 3.327 Å, c = 11.226 Å
Mg ×2 at 0.5000 0.5000 0.3428; neighbours 3 O at 1.87–1.92 Å
Zn ×2 at 0.5000 0.5000 0.0972; neighbours 4 O at 1.93–2.08 Å
Zn ×2 at 0.0000 0.5000 0.0048; neighbours 4 O at 1.91–2.06 Å
Ag ×4 at 0.7983 0.5000 0.3679; neighbours 6 O at 2.24–2.76 Å
Ag ×4 at 0.7293 0.0000 0.1302; neighbours 5 O at 2.13–2.55 Å
O ×4 at 0.0567 0.0000 0.2289; neighbours 1 O at 1.22 Å, 3 Ag at 2.55–2.76 Å
O ×4 at 0.3650 0.5000 0.2305; neighbours 1 Mg at 1.92 Å, 1 Zn at 2.08 Å, 3 Ag at 2.25–2.34 Å
O ×2 at 0.0000 0.5000 0.4207; neighbours 2 Zn at 1.91 Å, 2 Ag at 2.24 Å
O ×2 at 0.5000 0.0000 0.0091; neighbours 1 Mg at 1.87 Å, 2 Zn at 1.93 Å
O ×4 at 0.8123 0.5000 0.0427; neighbours 1 Zn at 2.06 Å, 4 Ag at 2.13–2.58 Å
Volume 200.5 Å³ per formula unit, formation energy -907 kJ/mol

---

Ag4MgZn2O8
Space group P-1 (No. 2), 15 atoms in the conventional cell
Cell: a = 3.255 Å, b = 6.215 Å, c = 8.957 Å, α = 80.70 °, β = 85.07 °, γ = 81.20 °
Mg ×1 at 0.5000 0.0000 0.5000; neighbours 6 O at 2.06–2.12 Å
Zn ×2 at 0.8966 0.1475 0.7550; neighbours 5 O at 1.96–2.29 Å
Ag ×2 at 0.2282 0.5872 0.6321; neighbours 4 O at 1.94–2.06 Å
Ag ×2 at 0.2808 0.2682 0.0257; neighbours 4 O at 2.07–2.24 Å
O ×2 at 0.0580 0.5243 0.1658; neighbours 3 Ag at 2.03–2.24 Å, 1 Zn at 2.29 Å
O ×2 at 0.9888 0.8909 0.6380; neighbours 1 Ag at 1.94 Å, 1 Zn at 2.02 Å, 2 Mg at 2.06–2.12 Å
O ×2 at 0.4736 0.7064 0.4200; neighbours 2 Ag at 2.04–2.06 Å, 1 Zn at 2.06 Å, 1 Mg at 2.08 Å
O ×2 at 0.3949 0.0499 0.8695; neighbours 2 Zn at 1.96–1.97 Å, 2 Ag at 2.07–2.20 Å
Volume 176.4 Å³ per formula unit, formation energy -1091 kJ/mol

---

Mg2PdAg
Space group P4/mmm (No. 123), 4 atoms in the conventional cell
Cell: a = 3.188 Å, c = 6.536 Å
Mg ×2 at 0.0000 0.0000 0.2668; neighbours 4 Pd at 2.72 Å, 4 Ag at 2.85 Å, 6 Mg at 3.05–3.49 Å
Ag ×1 at 0.5000 0.5000 0.0000; neighbours 8 Mg at 2.85 Å, 4 Ag at 3.19 Å, 2 Pd at 3.27 Å
Pd ×1 at 0.5000 0.5000 0.5000; neighbours 8 Mg at 2.72 Å, 4 Pd at 3.19 Å, 2 Ag at 3.27 Å
Volume 66.4 Å³ per formula unit, formation energy -181 kJ/mol
Same arrangement of atoms: MnRh2Tl, Zr2MnOs, TiCu2In, Ti2ReOs